Relaxed crystal structures (computed, ±6 kJ/mol per atom)

### Ba2MgCuMo2F14
Space group C2/c (No. 15), 80 atoms in the conventional cell
Cell: a = 14.121 Å, b = 5.189 Å, c = 14.802 Å, β = 90.35 °
Ba ×8 at 0.6812 0.5811 0.6216; neighbours 11 F at 2.63–3.46 Å
Mg ×4 at 0.5000 0.0491 0.7500; neighbours 6 F at 1.99–2.13 Å
Cu ×4 at 0.5000 0.0000 0.0000; neighbours 4 F at 1.91–1.94 Å
Mo ×8 at 0.6194 0.5177 0.8734; neighbours 6 F at 2.01–2.06 Å
F ×8 at 0.9918 0.1306 0.3334; neighbours 1 Mo at 2.04 Å, 1 Mg at 2.07 Å, 1 Ba at 2.76 Å
F ×8 at 0.6421 0.7925 0.4549; neighbours 1 Mo at 2.04 Å, 2 Ba at 2.75–2.82 Å
F ×8 at 0.7472 0.1129 0.5912; neighbours 1 Mo at 2.01 Å, 3 Ba at 2.64–3.46 Å
F ×8 at 0.5414 0.9159 0.6197; neighbours 1 Cu at 1.91 Å, 1 Mg at 2.13 Å, 1 Ba at 2.63 Å
F ×8 at 0.6765 0.3092 0.7719; neighbours 1 Mo at 2.02 Å, 2 Ba at 2.64–2.81 Å
F ×8 at 0.6078 0.8173 0.7822; neighbours 1 Mg at 1.99 Å, 1 Mo at 2.06 Å, 1 Ba at 2.87 Å
F ×8 at 0.9241 0.8095 0.0084; neighbours 1 Cu at 1.94 Å, 1 Mo at 2.06 Å, 1 Ba at 2.80 Å
Volume 271.1 Å³ per formula unit, formation energy -5950 kJ/mol

### Li5CoO4
Space group Aea2 (No. 41), 40 atoms in the conventional cell
Cell: a = 4.654 Å, b = 8.684 Å, c = 9.284 Å
Li ×8 at 0.0265 0.2049 0.2543; neighbours 4 O at 1.91–2.05 Å
Li ×8 at 0.9434 0.7810 0.5012; neighbours 4 O at 1.89–2.04 Å
Li ×4 at 0.0000 0.0000 0.0189; neighbours 4 O at 1.96–2.00 Å
Co ×4 at 0.5000 0.0000 0.2437; neighbours 4 O at 1.87 Å
O ×8 at 0.2263 0.8690 0.6310; neighbours 1 Co at 1.87 Å, 5 Li at 1.92–2.05 Å
O ×8 at 0.6630 0.8601 0.3740; neighbours 1 Co at 1.87 Å, 5 Li at 1.89–1.99 Å
Volume 93.8 Å³ per formula unit, formation energy -1816 kJ/mol

### PuAu2Zn
Space group Fm-3m (No. 225), 16 atoms in the conventional cell
Cell: a = 6.836 Å
Pu ×4 at 0.0000 0.0000 0.0000; neighbours 8 Au at 2.96 Å, 6 Zn at 3.42 Å
Zn ×4 at 0.0000 0.5000 0.0000; neighbours 8 Au at 2.96 Å, 6 Pu at 3.42 Å
Au ×8 at 0.7500 0.2500 0.2500; neighbours 4 Zn at 2.96 Å, 4 Pu at 2.96 Å
Volume 79.9 Å³ per formula unit, formation energy -153 kJ/mol
Same arrangement of atoms: Be2MnRh, PmPrHg2, BaHg2Tl, BaSrTl2

### Ni3Al3Zr3H2
Space group P-62m (No. 189), 11 atoms in the conventional cell
Cell: a = 6.772 Å, c = 3.676 Å
Zr ×3 at 0.4069 0.4069 0.5000; neighbours 2 H at 2.05 Å, 5 Ni at 2.76 Å, 6 Al at 2.98–3.03 Å
Al ×3 at 0.7524 0.7524 0.0000; neighbours 4 Ni at 2.49–2.60 Å, 2 Al at 2.90 Å, 6 Zr at 2.98–3.03 Å
Ni ×1 at 0.0000 0.0000 0.5000; neighbours 6 Al at 2.49 Å, 3 Zr at 2.76 Å
Ni ×2 at 0.6667 0.3333 0.0000; neighbours 2 H at 1.84 Å, 3 Al at 2.60 Å, 6 Zr at 2.76 Å
H ×2 at 0.3333 0.6667 0.5000; neighbours 2 Ni at 1.84 Å, 3 Zr at 2.05 Å
Volume 146.0 Å³ per formula unit, formation energy -673 kJ/mol

### Ba2MnTaO6
Space group Pnma (No. 62), 40 atoms in the conventional cell
Cell: a = 11.539 Å, b = 7.902 Å, c = 5.787 Å
Ba ×8 at 0.1250 0.4996 0.7360; neighbours 12 O at 2.76–2.95 Å
Ta ×4 at 0.1251 0.2500 0.2339; neighbours 6 O at 1.92–2.08 Å
Mn ×4 at 0.1260 0.7500 0.2379; neighbours 6 O at 1.95–2.28 Å
O ×4 at 0.0067 0.2500 0.4691; neighbours 1 Ta at 1.93 Å, 1 Mn at 2.28 Å, 4 Ba at 2.76–2.85 Å
O ×4 at 0.2532 0.7500 0.9608; neighbours 1 Ta at 1.92 Å, 1 Mn at 2.17 Å, 4 Ba at 2.79–2.90 Å
O ×4 at 0.5016 0.2500 0.5170; neighbours 1 Mn at 1.95 Å, 1 Ta at 2.03 Å, 4 Ba at 2.82–2.95 Å
O ×4 at 0.7505 0.7500 0.0255; neighbours 1 Mn at 1.98 Å, 1 Ta at 2.08 Å, 4 Ba at 2.80–2.88 Å
O ×8 at 0.1256 0.9967 0.2314; neighbours 1 Mn at 1.95 Å, 1 Ta at 2.00 Å, 4 Ba at 2.87–2.92 Å
Volume 131.9 Å³ per formula unit, formation energy -2956 kJ/mol

### Sr3Al2O6
Space group Pa-3 (No. 205), 264 atoms in the conventional cell
Cell: a = 15.776 Å
O ×24 at 0.2635 0.1252 0.0031; neighbours 2 Al at 1.76 Å, 3 Sr at 2.68–2.86 Å
O ×24 at 0.4922 0.1296 0.2444; neighbours 2 Al at 1.77 Å, 3 Sr at 2.54–2.88 Å
O ×24 at 0.2700 0.2777 0.1004; neighbours 1 Al at 1.74 Å, 4 Sr at 2.45–2.88 Å
O ×24 at 0.2346 0.4057 0.2803; neighbours 1 Al at 1.75 Å, 5 Sr at 2.43–3.37 Å
O ×24 at 0.3468 0.9733 0.9800; neighbours 1 Al at 1.76 Å, 4 Sr at 2.42–2.92 Å
O ×24 at 0.1538 0.9833 0.9823; neighbours 1 Al at 1.73 Å, 4 Sr at 2.43–2.78 Å
Al ×24 at 0.2518 0.0155 0.0200; neighbours 4 O at 1.73–1.77 Å
Al ×24 at 0.2392 0.2343 0.0041; neighbours 4 O at 1.74–1.77 Å
Sr ×4 at 0.0000 0.0000 0.0000; neighbours 6 O at 2.46 Å
Sr ×4 at 0.5000 0.0000 0.0000; neighbours 6 O at 2.47 Å
Sr ×8 at 0.2528 0.2528 0.2528; neighbours 6 O at 2.45–2.47 Å
Sr ×8 at 0.3761 0.3761 0.3761; neighbours 9 O at 2.68–2.92 Å
Sr ×24 at 0.1350 0.3740 0.1313; neighbours 8 O at 2.42–2.88 Å
Sr ×24 at 0.3799 0.3859 0.1251; neighbours 8 O at 2.43–3.37 Å
Volume 163.6 Å³ per formula unit, formation energy -3561 kJ/mol

### PrRhGe3
Space group I4mm (No. 107), 10 atoms in the conventional cell
Cell: a = 4.356 Å, c = 9.997 Å
Pr ×2 at 0.0000 0.0000 0.0026; neighbours 12 Ge at 3.17–3.42 Å, 5 Rh at 3.40–3.47 Å, 4 Pr at 4.36 Å
Ge ×4 at 0.0000 0.5000 0.2392; neighbours 2 Rh at 2.41 Å, 2 Ge at 2.70 Å, 4 Pr at 3.21–3.42 Å
Ge ×2 at 0.5000 0.5000 0.0796; neighbours 1 Rh at 2.37 Å, 4 Ge at 2.70 Å, 4 Pr at 3.17 Å
Rh ×2 at 0.0000 0.0000 0.3427; neighbours 5 Ge at 2.37–2.41 Å, 5 Pr at 3.40–3.47 Å
Volume 94.9 Å³ per formula unit, formation energy -381 kJ/mol
Same arrangement of atoms: EuRhSi3, EuIrGe3, CeFeGe3, LaRuSi3

### LiV2OF7
Space group Cm (No. 8), 22 atoms in the conventional cell
Cell: a = 9.201 Å, b = 5.915 Å, c = 6.354 Å, β = 133.41 °
Li ×2 at 0.2323 0.0000 0.4713; neighbours 5 F at 1.98–2.21 Å, 1 O at 2.03 Å
V ×4 at 0.2606 0.2569 0.9994; neighbours 5 F at 1.77–1.98 Å, 1 O at 1.82 Å, 1 V at 2.88 Å
O ×2 at 0.4280 0.5000 0.1656; neighbours 2 V at 1.82 Å, 1 Li at 2.03 Å
F ×2 at 0.5632 0.0000 0.8044; neighbours 2 V at 1.95 Å, 1 Li at 2.21 Å
F ×2 at 0.0708 0.0000 0.8117; neighbours 2 V at 1.98 Å
F ×2 at 0.9412 0.5000 0.1775; neighbours 2 V at 1.94 Å
F ×4 at 0.2485 0.2334 0.2650; neighbours 1 V at 1.77 Å, 1 Li at 1.98 Å
F ×4 at 0.2452 0.7659 0.7066; neighbours 1 V at 1.77 Å, 1 Li at 1.98 Å
Volume 125.6 Å³ per formula unit, formation energy -3040 kJ/mol